## Relaxed crystal structures (calculated, from a machine-learned potential, ±0.7 kcal/mol per atom)

### Na5CaSn3SiP5O24
Space group P1 (No. 1), 117 atoms in the conventional cell
Cell: a = 8.825 Å, b = 8.845 Å, c = 21.983 Å, α = 89.61 °, β = 89.75 °, γ = 60.10 °
Na: neighbours 6 to 8 O at 2.20–3.03 Å
Ca: neighbours 6 to 7 O at 2.18–2.64 Å
Si: neighbours 4 O at 1.60–1.66 Å
Sn: neighbours 6 O at 1.94–2.14 Å
P: neighbours 4 O at 1.48–1.58 Å
O: neighbours 0 to 1 P at 1.48–1.58 Å, 0 to 1 Ca at 2.18–2.64 Å, 0 to 3 Na at 2.20–3.03 Å, 0 to 1 Sn at 1.94–2.14 Å, 0 to 1 Si at 1.60–1.66 Å
Volume 495.9 Å³ per formula unit, formation energy -2270 kcal/mol

---

### RbK2TmCl6
Space group Fm-3m (No. 225), 40 atoms in the conventional cell
Cell: a = 11.183 Å
K ×8; neighbours 12 Cl at 3.96 Å
Rb ×4; neighbours 6 Cl at 3.02 Å
Tm ×4; neighbours 6 Cl at 2.58 Å
Cl ×24; neighbours 1 Tm at 2.58 Å, 1 Rb at 3.02 Å, 4 K at 3.96 Å
Volume 349.6 Å³ per formula unit, formation energy -539 kcal/mol
Same arrangement of atoms: Eu2AlTaO6, Sr2DySbO6, Cs2NaYCl6, Ba2YReO6

---

### TlB3O5
Space group P2_12_12_1 (No. 19), 36 atoms in the conventional cell
Cell: a = 5.145 Å, b = 8.208 Å, c = 10.219 Å
Tl ×4; neighbours 4 O at 2.64–2.85 Å
B ×4; neighbours 4 O at 1.46–1.48 Å
B ×4; neighbours 3 O at 1.35–1.40 Å
B ×4; neighbours 3 O at 1.35–1.38 Å
O ×4; neighbours 2 B at 1.36–1.46 Å
O ×4; neighbours 2 B at 1.38–1.40 Å, 1 Tl at 2.84 Å
O ×4; neighbours 2 B at 1.35–1.48 Å, 1 Tl at 2.64 Å
O ×4; neighbours 2 B at 1.37–1.47 Å, 2 Tl at 2.81–2.85 Å
O ×4; neighbours 2 B at 1.35–1.46 Å
Volume 107.9 Å³ per formula unit, formation energy -503 kcal/mol